Crystal structures (computed, machine-learned potential, ±0.05 eV/atom)

### Pb2InNbO6
Space group Fm-3m (No. 225), 40 atoms in the conventional cell
Cell: a = 8.148 Å
Nb ×4 at 0.5000 0.5000 0.5000; neighbours 6 O at 1.97 Å
In ×4 at 0.0000 0.0000 0.0000; neighbours 6 O at 2.11 Å
Pb ×8 at 0.2500 0.2500 0.2500; neighbours 12 O at 2.88 Å
O ×24 at 0.7587 0.0000 0.5000; neighbours 1 Nb at 1.97 Å, 1 In at 2.11 Å, 4 Pb at 2.88 Å
Volume 135.3 Å³ per formula unit, formation energy −1.902 eV/atom
Same arrangement of atoms: Ba2ScOsO6, K2CuPrF6, Sr2CrWO6, Cs2RbAsCl6

### LiBiSiO4
Space group Pca2_1 (No. 29), 56 atoms in the conventional cell
Cell: a = 10.142 Å, b = 5.488 Å, c = 13.806 Å
Li ×4 at 0.0709 0.5290 0.2408; neighbours 4 O at 2.01–2.24 Å
Li ×4 at 0.2377 0.9440 0.0015; neighbours 4 O at 1.87–2.00 Å
Si ×4 at 0.9929 0.9462 0.6216; neighbours 4 O at 1.61–1.66 Å
Si ×4 at 0.1996 0.4743 0.8711; neighbours 4 O at 1.61–1.65 Å
Bi ×4 at 0.0664 0.4252 0.5079; neighbours 5 O at 2.14–2.52 Å
Bi ×4 at 0.2636 0.0099 0.2694; neighbours 5 O at 2.13–2.63 Å
O ×4 at 0.0460 0.3386 0.1178; neighbours 1 Si at 1.61 Å, 1 Li at 2.01 Å, 1 Bi at 2.30 Å
O ×4 at 0.9397 0.1082 0.5312; neighbours 1 Si at 1.62 Å, 1 Li at 1.87 Å, 1 Bi at 2.19 Å
O ×4 at 0.0672 0.9351 0.2233; neighbours 1 Si at 1.66 Å, 1 Bi at 2.13 Å, 1 Li at 2.24 Å
O ×4 at 0.0407 0.5205 0.8757; neighbours 1 Si at 1.63 Å, 1 Bi at 2.14 Å, 1 Li at 2.20 Å
O ×4 at 0.1528 0.9901 0.6204; neighbours 1 Si at 1.64 Å, 1 Li at 2.00 Å, 1 Bi at 2.23 Å
O ×4 at 0.2486 0.2289 0.4261; neighbours 1 Si at 1.63 Å, 1 Li at 1.88 Å, 2 Bi at 2.42–2.48 Å
O ×4 at 0.2389 0.4102 0.7575; neighbours 1 Si at 1.65 Å, 1 Li at 2.05 Å, 1 Bi at 2.20 Å
O ×4 at 0.2853 0.7003 0.9101; neighbours 1 Si at 1.61 Å, 1 Li at 1.90 Å, 2 Bi at 2.52–2.63 Å
Volume 96.0 Å³ per formula unit, formation energy −2.236 eV/atom

### Mg2Ga
Space group Amm2 (No. 38), 12 atoms in the conventional cell
Cell: a = 4.782 Å, b = 3.177 Å, c = 16.000 Å
Mg ×2 at 0.0000 0.0000 0.9973; neighbours 2 Ga at 2.96 Å, 10 Mg at 3.01–3.19 Å
Mg ×2 at 0.0000 0.0000 0.6702; neighbours 4 Ga at 2.99 Å, 8 Mg at 3.03–3.19 Å
Mg ×2 at 0.0000 0.5000 0.8348; neighbours 6 Ga at 2.99 Å, 6 Mg at 3.05–3.18 Å
Mg ×2 at 0.5000 0.0000 0.5541; neighbours 8 Mg at 3.01–3.18 Å, 4 Ga at 3.09–3.12 Å
Ga ×2 at 0.5000 0.0000 0.8881; neighbours 8 Mg at 2.96–3.09 Å
Ga ×2 at 0.5000 0.5000 0.7223; neighbours 8 Mg at 2.99–3.12 Å
Volume 60.8 Å³ per formula unit, formation energy −0.047 eV/atom

### TbCo4Al
Space group Cmmm (No. 65), 12 atoms in the conventional cell
Cell: a = 4.926 Å, b = 8.720 Å, c = 4.010 Å
Tb ×2 at 0.5000 0.0000 0.0000; neighbours 14 Co at 2.81–3.21 Å, 4 Al at 3.18 Å, 2 Tb at 4.01 Å
Al ×2 at 0.5000 0.5000 0.5000; neighbours 8 Co at 2.50–2.53 Å, 4 Tb at 3.18 Å
Co ×4 at 0.5000 0.3227 0.0000; neighbours 7 Co at 2.44–3.09 Å, 2 Al at 2.53 Å, 3 Tb at 2.81–2.91 Å
Co ×4 at 0.2500 0.2500 0.5000; neighbours 6 Co at 2.44–2.46 Å, 2 Al at 2.50 Å, 4 Tb at 3.21 Å
Volume 86.1 Å³ per formula unit, formation energy −0.249 eV/atom

### Ce2InGe2
Space group P4/mbm (No. 127), 10 atoms in the conventional cell
Cell: a = 7.413 Å, c = 4.393 Å
Ce ×4 at 0.8213 0.3213 0.5000; neighbours 6 Ge at 3.04–3.15 Å, 4 In at 3.50 Å, 7 Ce at 3.75–4.39 Å
In ×2 at 0.5000 0.5000 0.0000; neighbours 4 Ge at 2.95 Å, 8 Ce at 3.50 Å
Ge ×4 at 0.1206 0.3794 0.0000; neighbours 1 Ge at 2.53 Å, 2 In at 2.95 Å, 6 Ce at 3.04–3.15 Å
Volume 120.7 Å³ per formula unit, formation energy −0.853 eV/atom
Same arrangement of atoms: MgDy2Si2, MgLu2Ge2, Dy2CdGe2, MgTm2Si2

### USeO
Space group P4/nmm (No. 129), 6 atoms in the conventional cell, origin choice 2
Cell: a = 3.890 Å, c = 6.929 Å
U ×2 at 0.7500 0.7500 0.8117; neighbours 4 O at 2.34 Å, 6 Se at 3.02–3.84 Å
Se ×2 at 0.2500 0.2500 0.6336; neighbours 6 U at 3.02–3.84 Å
O ×2 at 0.2500 0.7500 0.0000; neighbours 4 U at 2.34 Å
Volume 52.4 Å³ per formula unit, formation energy −2.778 eV/atom
Same arrangement of atoms: SmClO, UNCl, SrHCl

Crystal structures (±1.2 kcal/mol per atom)

### Dy20Rh19In40
Space group P-4m2 (No. 115), 79 atoms in the conventional cell
Cell: a = 13.376 Å, c = 9.182 Å
Dy ×2; neighbours 4 Rh at 3.03 Å, 8 In at 3.25–3.38 Å, 5 Dy at 3.76–4.35 Å
Dy ×2; neighbours 4 Rh at 2.96–3.01 Å, 8 In at 3.27–3.35 Å, 5 Dy at 3.95–4.35 Å
Dy ×4; neighbours 4 Rh at 2.92–3.67 Å, 9 In at 3.07–3.36 Å, 3 Dy at 3.76–3.97 Å
Dy ×4; neighbours 5 Rh at 2.93–3.82 Å, 9 In at 3.07–3.39 Å, 3 Dy at 3.80–4.02 Å
Dy ×8; neighbours 4 Rh at 2.99–3.47 Å, 10 In at 3.14–3.70 Å, 4 Dy at 3.95–4.67 Å
In ×4; neighbours 3 Rh at 2.74–2.84 Å, 4 In at 3.00–3.27 Å, 4 Dy at 3.09–3.18 Å
In ×4; neighbours 3 Rh at 2.74–2.82 Å, 4 In at 3.02–3.26 Å, 4 Dy at 3.10–3.24 Å
In ×4; neighbours 2 Rh at 2.67 Å, 6 In at 2.97–3.18 Å, 4 Dy at 3.36–3.61 Å
In ×4; neighbours 3 Rh at 2.66–2.83 Å, 6 In at 3.02–3.18 Å, 4 Dy at 3.33–3.70 Å
In ×4; neighbours 3 Rh at 2.66–2.80 Å, 4 In at 3.04–3.15 Å, 4 Dy at 3.15–3.24 Å
In ×4; neighbours 2 Rh at 2.76 Å, 6 In at 2.97–3.44 Å, 4 Dy at 3.25 Å
In ×4; neighbours 3 Rh at 2.79–2.95 Å, 5 Dy at 3.14–3.35 Å, 5 In at 3.18–3.27 Å
In ×4; neighbours 3 Rh at 2.79–2.89 Å, 5 In at 3.18–3.26 Å, 5 Dy at 3.18–3.39 Å
In ×8; neighbours 3 Rh at 2.75–2.84 Å, 6 Dy at 3.07–3.38 Å, 2 In at 3.15–3.30 Å
Rh ×1; neighbours 8 In at 2.67–2.84 Å, 4 Dy at 3.67 Å
Rh ×1; neighbours 8 In at 2.70–2.82 Å, 4 Dy at 3.67 Å
Rh ×8; neighbours 5 In at 2.74–2.84 Å, 5 Dy at 2.92–3.47 Å
Rh ×4; neighbours 6 In at 2.67–2.95 Å, 4 Dy at 2.99–3.38 Å
Rh ×4; neighbours 6 In at 2.66–2.89 Å, 4 Dy at 2.96–3.40 Å
Rh ×1; neighbours 8 In at 2.66–2.83 Å, 4 Dy at 3.82 Å
Volume 1642.7 Å³ per formula unit, formation energy -1347 kcal/mol

---

### MgSi2
Space group Cm (No. 8), 24 atoms in the conventional cell
Cell: a = 9.904 Å, b = 3.536 Å, c = 12.333 Å, β = 101.33 °
Mg ×2; neighbours 8 Si at 2.78–2.98 Å, 1 Mg at 3.27 Å
Mg ×2; neighbours 9 Si at 2.73–3.04 Å
Mg ×2; neighbours 9 Si at 2.76–3.10 Å, 2 Mg at 3.21 Å
Mg ×2; neighbours 7 Si at 2.71–2.84 Å, 3 Mg at 3.21–3.27 Å
Si ×2; neighbours 4 Si at 2.48–2.53 Å, 4 Mg at 2.73–3.01 Å
Si ×2; neighbours 4 Si at 2.48–2.52 Å, 4 Mg at 2.78–3.04 Å
Si ×2; neighbours 4 Si at 2.49–2.54 Å, 4 Mg at 2.71–2.98 Å
Si ×2; neighbours 4 Si at 2.50–2.55 Å, 4 Mg at 2.76–2.86 Å
Si ×2; neighbours 4 Si at 2.49–2.52 Å, 4 Mg at 2.81–2.94 Å
Si ×2; neighbours 4 Si at 2.50–2.53 Å, 4 Mg at 2.95 Å
Si ×2; neighbours 4 Si at 2.53–2.55 Å, 4 Mg at 2.84–2.90 Å
Si ×2; neighbours 4 Si at 2.53 Å, 5 Mg at 2.84–3.10 Å
Volume 52.9 Å³ per formula unit, formation energy 15 kcal/mol

---

### YClO
Space group Pmn2_1 (No. 31), 6 atoms in the conventional cell
Cell: a = 3.676 Å, b = 5.961 Å, c = 4.954 Å
Y ×2; neighbours 3 O at 2.17–2.20 Å, 4 Cl at 2.88 Å
Cl ×2; neighbours 4 Y at 2.88 Å
O ×2; neighbours 3 Y at 2.17–2.20 Å
Volume 54.3 Å³ per formula unit, formation energy -230 kcal/mol

---

### Al3C4P3NO13
Space group P2_1/c (No. 14), 96 atoms in the conventional cell
Cell: a = 8.723 Å, b = 16.784 Å, c = 10.199 Å, β = 120.47 °
Al ×4; neighbours 5 O at 1.76–1.85 Å
Al ×4; neighbours 4 O at 1.72–1.77 Å
Al ×4; neighbours 5 O at 1.77–1.93 Å
P ×4; neighbours 4 O at 1.51–1.54 Å
P ×4; neighbours 4 O at 1.52–1.55 Å
P ×4; neighbours 4 O at 1.51–1.54 Å
C ×4; neighbours 2 C at 1.23–1.33 Å
C ×4; neighbours 1 N at 1.16 Å, 1 C at 1.33 Å
C ×4; neighbours 2 C at 1.23–1.32 Å
C ×4; neighbours 1 C at 1.23 Å, 1 N at 1.29 Å
N ×4; neighbours 2 C at 1.16–1.29 Å
O ×4; neighbours 1 P at 1.54 Å, 1 Al at 1.72 Å
O ×4; neighbours 1 P at 1.53 Å, 1 Al at 1.80 Å
O ×4; neighbours 1 P at 1.52 Å, 1 Al at 1.81 Å
O ×4; neighbours 1 P at 1.52 Å, 1 Al at 1.77 Å
O ×4; neighbours 1 P at 1.51 Å, 1 Al at 1.78 Å
O ×4; neighbours 1 P at 1.52 Å, 1 Al at 1.84 Å
O ×4; neighbours 1 P at 1.54 Å, 1 Al at 1.77 Å
O ×4; neighbours 1 P at 1.52 Å, 1 Al at 1.85 Å
O ×4; neighbours 1 P at 1.52 Å, 1 Al at 1.83 Å
O ×4; neighbours 1 P at 1.51 Å, 1 Al at 1.76 Å
O ×4; neighbours 2 Al at 1.82–1.93 Å
O ×4; neighbours 1 P at 1.53 Å, 1 Al at 1.75 Å
O ×4; neighbours 1 P at 1.55 Å, 1 Al at 1.74 Å
Volume 321.8 Å³ per formula unit, formation energy -1045 kcal/mol

---

### Li3AlF6
Space group C2/c (No. 15), 120 atoms in the conventional cell
Cell: a = 14.040 Å, b = 8.328 Å, c = 9.763 Å, β = 94.65 °
Li ×4; neighbours 6 F at 1.95–2.07 Å
Li ×8; neighbours 4 F at 1.81–1.86 Å
Li ×8; neighbours 5 F at 1.87–2.24 Å
Li ×8; neighbours 5 F at 1.82–2.16 Å
Li ×8; neighbours 5 F at 1.86–2.34 Å
Al ×4; neighbours 6 F at 1.78–1.81 Å
Al ×8; neighbours 6 F at 1.79–1.83 Å
F ×8; neighbours 1 Al at 1.80 Å, 2 Li at 1.89–1.95 Å
F ×8; neighbours 1 Al at 1.78 Å, 2 Li at 1.86–2.07 Å
F ×8; neighbours 1 Al at 1.80 Å, 2 Li at 1.84 Å
F ×8; neighbours 1 Al at 1.80 Å, 3 Li at 1.84–2.03 Å
F ×8; neighbours 1 Al at 1.81 Å, 3 Li at 1.87–2.34 Å
F ×8; neighbours 1 Al at 1.79 Å, 2 Li at 1.82–1.87 Å
F ×8; neighbours 3 Li at 1.81–2.24 Å, 1 Al at 1.83 Å
F ×8; neighbours 1 Al at 1.81 Å, 3 Li at 1.95–2.16 Å
F ×8; neighbours 1 Al at 1.80 Å, 2 Li at 1.92 Å
Volume 94.8 Å³ per formula unit, formation energy -813 kcal/mol

---

### KIrNBr5O2
Space group P-1 (No. 2), 40 atoms in the conventional cell
Cell: a = 6.132 Å, b = 7.306 Å, c = 23.328 Å, α = 89.97 °, β = 89.92 °, γ = 87.11 °
K ×2; neighbours 1 O at 2.85 Å, 10 Br at 3.36–4.04 Å
K ×2; neighbours 1 O at 2.85 Å, 10 Br at 3.36–4.04 Å
Ir ×2; neighbours 1 N at 1.77 Å, 5 Br at 2.44–2.50 Å
Ir ×2; neighbours 1 N at 1.77 Å, 5 Br at 2.44–2.50 Å
Br ×2; neighbours 1 Ir at 2.50 Å, 3 K at 3.45–3.62 Å
Br ×2; neighbours 1 Ir at 2.50 Å, 3 K at 3.45–3.62 Å
Br ×2; neighbours 1 Ir at 2.50 Å, 3 K at 3.36–4.04 Å
Br ×2; neighbours 1 Ir at 2.50 Å, 3 K at 3.36–4.04 Å
Br ×2; neighbours 1 Ir at 2.49 Å, 1 K at 3.37 Å
Br ×2; neighbours 1 Ir at 2.49 Å, 1 K at 3.37 Å
Br ×2; neighbours 1 Ir at 2.49 Å, 1 K at 3.70 Å
Br ×2; neighbours 1 Ir at 2.49 Å, 1 K at 3.68 Å
Br ×2; neighbours 1 Ir at 2.44 Å, 2 K at 3.51–3.80 Å
Br ×2; neighbours 1 Ir at 2.44 Å, 2 K at 3.51–3.80 Å
N ×2; neighbours 1 O at 1.12 Å, 1 Ir at 1.77 Å
N ×2; neighbours 1 O at 1.12 Å, 1 Ir at 1.77 Å
O ×2; neighbours 1 N at 1.12 Å
O ×2; neighbours 1 N at 1.12 Å
O ×2; neighbours 1 K at 2.85 Å
O ×2; neighbours 1 K at 2.85 Å
Volume 260.9 Å³ per formula unit, formation energy -68 kcal/mol

---

### Mg6V
Space group Fm-3m (No. 225), 28 atoms in the conventional cell
Cell: a = 8.630 Å
Mg ×24; neighbours 8 Mg at 3.05 Å, 2 V at 3.05 Å
V ×4; neighbours 12 Mg at 3.05 Å
Volume 160.7 Å³ per formula unit, formation energy 40 kcal/mol
Same arrangement of atoms: MoZn6

---

### HNS2O4F2
Space group P2_1 (No. 4), 20 atoms in the conventional cell
Cell: a = 5.143 Å, b = 7.671 Å, c = 6.692 Å, β = 101.42 °
H ×2; neighbours 1 N at 1.02 Å
S ×2; neighbours 2 O at 1.40 Å, 1 F at 1.53 Å, 1 N at 1.62 Å
S ×2; neighbours 2 O at 1.41 Å, 1 F at 1.54 Å, 1 N at 1.64 Å
N ×2; neighbours 1 H at 1.02 Å, 2 S at 1.62–1.64 Å
O ×2; neighbours 1 S at 1.40 Å
O ×2; neighbours 1 S at 1.41 Å
O ×2; neighbours 1 S at 1.41 Å
O ×2; neighbours 1 S at 1.41 Å
F ×2; neighbours 1 S at 1.53 Å
F ×2; neighbours 1 S at 1.54 Å
Volume 129.4 Å³ per formula unit, formation energy -274 kcal/mol